## Crystal structure (calculated, from a machine-learned potential, ±0.05 eV per atom)

### FeH12C2N10O6
Space group P-1 (No. 2), 31 atoms in the conventional cell
Cell: a = 6.235 Å, b = 6.839 Å, c = 7.759 Å, α = 77.25 °, β = 74.49 °, γ = 69.48 °
Fe ×1; neighbours 4 O at 2.08–2.10 Å, 2 N at 2.23 Å
H ×2; neighbours 1 O at 0.97 Å
H ×2; neighbours 1 O at 0.99 Å
H ×2; neighbours 1 O at 0.97 Å
H ×2; neighbours 1 O at 0.98 Å
H ×2; neighbours 1 O at 0.98 Å
H ×2; neighbours 1 O at 0.98 Å
C ×2; neighbours 3 N at 1.33–1.40 Å
N ×2; neighbours 2 N at 1.32 Å
N ×2; neighbours 1 N at 1.33 Å, 1 C at 1.33 Å
N ×2; neighbours 1 N at 1.33 Å, 1 C at 1.34 Å, 1 Fe at 2.23 Å
N ×2; neighbours 2 N at 1.32 Å
N ×2; neighbours 1 N at 1.26 Å, 1 C at 1.40 Å
O ×2; neighbours 2 H at 0.98 Å
O ×2; neighbours 2 H at 0.97–0.99 Å, 1 Fe at 2.10 Å
O ×2; neighbours 2 H at 0.97 Å, 1 Fe at 2.08 Å
Volume 295.6 Å³ per formula unit, formation energy -13.25 eV per formula unit